## Mixtures of solids and their lowest-energy products at 0 K (calculated, machine-learned potential)

AlN + PrN: no products of lower energy found

Al2O3 + Cu: no products of lower energy found

3 SbCl5 + 5 Lu → 3 Sb + 5 LuCl3
Formation energies (kJ/mol): SbCl5 -468.9; Lu 0.0; Sb 0.0; LuCl3 -953.2.
ΔE = 3×(0.0) + 5×(-953.2) − 3×(-468.9) − 5×(0.0) ≈ -3359 ± 40 kJ/mol

CsCl + La: no products of lower energy found

3 MoS2 + 4 Pr → 3 Mo + 2 Pr2S3
Formation energies (kJ/mol): MoS2 -278; Pr 0; Mo 0; Pr2S3 -1171.
ΔE = 3×(0) + 2×(-1171) − 3×(-278) − 4×(0) = -1508 ± 40 kJ/mol

2 ZnO + Th → 2 Zn + ThO2
Formation energies (kJ/mol): ZnO -352.334; Th 0.000; Zn 0.000; ThO2 -1234.154.
ΔE = 2×(0.000) + 1×(-1234.154) − 2×(-352.334) − 1×(0.000) ≈ -529 ± 10 kJ/mol

Zr3N4 + Ac → AcN + 3 ZrN
Formation energies (kJ/mol): Zr3N4 -1137.0; Ac 0.0; AcN -225.2; ZrN -364.2.
ΔE = 1×(-225.2) + 3×(-364.2) − 1×(-1137.0) − 1×(0.0) ≈ -181 ± 60 kJ/mol

2 PbSe2 + 2 Ti → Pb + PbSe + Ti2Se3
Formation energies (kJ/mol): PbSe2 -93.47; Ti 0.00; Pb 0.00; PbSe -97.86; Ti2Se3 -643.60.
ΔE = 1×(0.00) + 1×(-97.86) + 1×(-643.60) − 2×(-93.47) − 2×(0.00) ≈ -555 ± 30 kJ/mol


GdN + DyN: no products of lower energy found

GeI2 + CrI3: no products of lower energy found